## Median bond lengths in relaxed crystals (computed, machine-learned potential)

| bond | neighbours | average length, median (Å) | average length, middle 80% (Å) | crystals | example |
| --- | --- | --- | --- | --- | --- |
| Mg–S | 2 | 2.69 | 2.65–2.73 | 23 | MgMo3WTe4S4 |
| Mg–S | 3 | 2.50 | 2.40–2.67 | 17 | Ag4MgAs4S4 |
| Mg–S | 4 | 2.43 | 2.40–2.49 | 406 | Mg2LuMo3S8 |
| Mg–S | 5 | 2.56 | 2.50–2.61 | 24 | Ba2MgV2S6 |
| Mg–S | 6 | 2.57 | 2.50–2.64 | 142 | MgPr2S4 |

bond,neighbours,"average length, median (Å)","average length, middle 80% (Å)",crystals,example
Ho–O,4,2.14,2.14–2.33,8,Ho2BiO2
Ho–O,5,2.23,2.18–2.33,7,YHoO3
Ho–O,6,2.26,2.21–2.30,133,KCoHoSi2O7
Ho–O,7,2.33,2.29–2.37,69,Ba17Zn8Ho16Pt4O57
Ho–O,8,2.37,2.33–2.40,137,HoPaO4
Ho–O,9,2.42,2.37–2.45,9,Ho2B4O9
Ho–O,12,2.63,2.53–2.90,10,HoSiO3